# Relaxed crystal structure (calculated, ±0.03 eV/atom)

### NaInGaPS2O12
Space group P1 (No. 1), 108 atoms in the conventional cell
Cell: a = 8.355 Å, b = 8.367 Å, c = 22.431 Å, α = 90.21 °, β = 90.26 °, γ = 119.94 °
Na: neighbours 6 to 8 O at 2.32–2.94 Å
In: neighbours 6 O at 2.02–2.22 Å
Ga: neighbours 6 O at 1.82–2.07 Å
P: neighbours 4 O at 1.51–1.54 Å
S: neighbours 4 O at 1.45–1.48 Å
O: neighbours 0 to 1 P at 1.51–1.54 Å, 0 to 1 Ga at 1.82–2.07 Å, 0 to 1 S at 1.45–1.48 Å, 0 to 1 In at 2.02–2.22 Å, 0 to 1 Na at 2.32–2.94 Å
Volume 226.4 Å³ per formula unit, formation energy -2.014 eV/atom